Relaxed crystal structures (calculated, machine-learned potential, ±0.04 eV/atom)

### CsNp2Se6
Space group Immm (No. 71), 18 atoms in the conventional cell
Cell: a = 4.052 Å, b = 5.395 Å, c = 23.651 Å
Cs ×2; neighbours 8 Se at 3.67 Å
Np ×4; neighbours 8 Se at 2.87–2.93 Å
Se ×8; neighbours 2 Se at 2.68–2.71 Å, 2 Np at 2.93 Å, 2 Cs at 3.67 Å
Se ×4; neighbours 4 Np at 2.87–2.89 Å
Volume 258.5 Å³ per formula unit, formation energy −1.368 eV/atom

---

### Cs7O
Space group P-6m2 (No. 187), 24 atoms in the conventional cell
Cell: a = 16.173 Å, c = 9.119 Å
Cs ×3; neighbours 12 Cs at 5.22–5.54 Å
Cs ×6; neighbours 1 O at 2.72 Å, 13 Cs at 4.04–6.03 Å
Cs ×3; neighbours 15 Cs at 5.28–6.06 Å
Cs ×3; neighbours 14 Cs at 5.36–5.93 Å
Cs ×3; neighbours 2 O at 2.89 Å, 10 Cs at 3.75–5.36 Å
Cs ×2; neighbours 3 O at 2.95 Å, 11 Cs at 3.74–5.66 Å
Cs ×1; neighbours 15 Cs at 5.54–6.06 Å
O ×3; neighbours 6 Cs at 2.72–2.95 Å
Volume 688.5 Å³ per formula unit, formation energy −0.453 eV/atom

---

### CsO2
Space group Immm (No. 71), 6 atoms in the conventional cell
Cell: a = 4.102 Å, b = 4.599 Å, c = 7.368 Å
Cs ×2; neighbours 10 O at 3.02–3.15 Å
O ×4; neighbours 1 O at 1.34 Å, 5 Cs at 3.02–3.15 Å
Volume 69.5 Å³ per formula unit, formation energy −0.980 eV/atom

---

### CsO3
Space group P2_1/c (No. 14), 16 atoms in the conventional cell
Cell: a = 6.617 Å, b = 6.237 Å, c = 8.970 Å, β = 120.82 °
Cs ×4; neighbours 15 O at 3.10–3.83 Å
O ×4; neighbours 2 O at 1.34 Å, 6 Cs at 3.16–3.83 Å
O ×4; neighbours 1 O at 1.35 Å, 5 Cs at 3.11–3.63 Å
O ×4; neighbours 1 O at 1.34 Å, 4 Cs at 3.10–3.16 Å
Volume 79.5 Å³ per formula unit, formation energy −0.697 eV/atom